Crystal structure (calculated, ±0.03 eV/atom)

BiAsO2
Space group Cc (No. 9), 32 atoms in the conventional cell
Cell: a = 8.672 Å, b = 10.913 Å, c = 7.361 Å, β = 124.84 °
Bi ×4; neighbours 3 O at 2.20–2.62 Å
Bi ×4; neighbours 5 O at 2.25–2.75 Å
As ×4; neighbours 2 O at 1.79 Å, 1 As at 2.58 Å
As ×4; neighbours 2 O at 1.78–1.80 Å, 1 As at 2.58 Å
O ×4; neighbours 1 As at 1.78 Å, 2 Bi at 2.25–2.57 Å
O ×4; neighbours 1 As at 1.80 Å, 2 Bi at 2.22–2.62 Å
O ×4; neighbours 1 As at 1.79 Å, 2 Bi at 2.25–2.60 Å
O ×4; neighbours 1 As at 1.79 Å, 2 Bi at 2.20–2.75 Å
Volume 71.5 Å³ per formula unit, formation energy -0.853 eV/atom


Crystal structures (±0.7 kcal/mol per atom)

### MgZn2MoWO6
Space group R3 (No. 146), 33 atoms in the conventional cell
Cell: a = 5.229 Å, c = 15.220 Å
Mg ×3 at 0.3333 0.6667 0.3048; neighbours 6 O at 2.07 Å
Zn ×3 at 0.0000 0.0000 0.2267; neighbours 3 O at 1.91 Å
Zn ×3 at 0.6667 0.3333 0.1361; neighbours 6 O at 2.11–2.13 Å
Mo ×3 at 0.3333 0.6667 0.1239; neighbours 6 O at 2.08–2.23 Å
W ×3 at 0.0000 0.0000 0.9829; neighbours 6 O at 2.08–2.21 Å
O ×9 at 0.6617 0.6503 0.0517; neighbours 1 Mg at 2.07 Å, 1 Mo at 2.08 Å, 1 W at 2.08 Å, 1 Zn at 2.11 Å
O ×9 at 0.0035 0.6367 0.2220; neighbours 2 Zn at 1.91–2.13 Å, 1 Mg at 2.08 Å, 1 W at 2.21 Å, 1 Mo at 2.23 Å
Volume 120.1 Å³ per formula unit, formation energy -427 kcal/mol

---

### TcCl3
Space group R-3m (No. 166), 72 atoms in the conventional cell
Cell: a = 10.103 Å, c = 20.058 Å
Tc ×18 at 0.2535 0.7465 0.8928; neighbours 5 Cl at 2.23–2.59 Å, 2 Tc at 2.42 Å
Cl ×18 at 0.6866 0.8433 0.2236; neighbours 2 Tc at 2.38 Å
Cl ×18 at 0.2277 0.7723 0.7766; neighbours 2 Tc at 2.37–2.59 Å
Cl ×18 at 0.2297 0.7703 0.0022; neighbours 1 Tc at 2.23 Å
Volume 98.5 Å³ per formula unit, formation energy -74 kcal/mol
Same arrangement of atoms: ReCl3

---

### BaDy2O4
Space group Pnma (No. 62), 28 atoms in the conventional cell
Cell: a = 10.374 Å, b = 3.454 Å, c = 12.094 Å
Ba ×4 at 0.7471 0.2500 0.8509; neighbours 8 O at 2.71–2.93 Å
Dy ×4 at 0.5779 0.2500 0.1091; neighbours 6 O at 2.25–2.34 Å
Dy ×4 at 0.0742 0.2500 0.8890; neighbours 6 O at 2.24–2.33 Å
O ×4 at 0.7902 0.2500 0.1609; neighbours 3 Dy at 2.29–2.31 Å, 2 Ba at 2.90 Å
O ×4 at 0.8835 0.2500 0.4822; neighbours 3 Dy at 2.30–2.34 Å, 2 Ba at 2.71 Å
O ×4 at 0.9821 0.2500 0.7170; neighbours 3 Dy at 2.25–2.29 Å, 2 Ba at 2.87–2.93 Å
O ×4 at 0.5706 0.2500 0.4254; neighbours 3 Dy at 2.24–2.33 Å, 2 Ba at 2.71 Å
Volume 108.3 Å³ per formula unit, formation energy -586 kcal/mol